## Relaxed crystal structures (computed, ±0.05 eV/atom)

InH24C6N3Br6
Space group R-3 (No. 148), 480 atoms in the conventional cell
Cell: a = 28.522 Å, c = 8.098 Å
In ×9 at 0.0000 0.5000 0.0000
In ×3 at 0.3333 0.6667 0.6667
H ×18 at 0.7597 0.9964 0.3300
H ×18 at 0.9411 0.2372 0.1681
H ×18 at 0.7586 0.2778 0.8487
H ×18 at 0.0112 0.3966 0.6470
H ×18 at 0.4519 0.8151 0.5205
H ×18 at 0.4858 0.8228 0.1817
H ×18 at 0.4277 0.7625 0.2541
H ×18 at 0.6042 0.1870 0.1151
H ×18 at 0.5168 0.8671 0.4507
H ×18 at 0.8537 0.2328 0.1800
H ×18 at 0.5378 0.7993 0.3753
H ×18 at 0.8285 0.0344 0.2621
H ×18 at 0.8411 0.0191 0.9571
H ×18 at 0.6350 0.8810 0.0064
H ×18 at 0.6620 0.9696 0.8800
H ×18 at 0.5600 0.8920 0.7829
C ×18 at 0.7826 0.3116 0.7673
C ×18 at 0.9372 0.2728 0.1830
C ×18 at 0.1723 0.5062 0.8277
C ×18 at 0.7867 0.0224 0.2338
Br ×18 at 0.9257 0.0062 0.1857
Br ×18 at 0.7617 0.0612 0.6427
Br ×18 at 0.8973 0.1518 0.4664
Br ×18 at 0.1871 0.3990 0.6025
N ×18 at 0.8786 0.0432 0.7269
N ×18 at 0.5950 0.0435 0.5566
Volume 475.5 Å³ per formula unit, formation energy -0.394 eV/atom

NbP2S2Cl5
Space group P2_1/c (No. 14), 80 atoms in the conventional cell
Cell: a = 6.108 Å, b = 12.718 Å, c = 26.674 Å, β = 99.91 °
Nb ×4 at 0.7362 0.7983 0.9777; neighbours 5 Cl at 2.26–2.35 Å, 1 P at 2.72 Å
Nb ×4 at 0.4886 0.1179 0.7971; neighbours 5 Cl at 2.26–2.34 Å, 1 P at 2.71 Å
P ×4 at 0.9645 0.4191 0.8843; neighbours 3 S at 2.13 Å
P ×4 at 0.8269 0.8340 0.4037; neighbours 2 S at 2.09–2.12 Å, 1 P at 2.24 Å, 1 Nb at 2.72 Å
P ×4 at 0.2567 0.4049 0.2015; neighbours 2 S at 2.08–2.12 Å, 1 P at 2.24 Å, 1 Nb at 2.71 Å
P ×4 at 0.5396 0.5765 0.8602; neighbours 1 S at 2.07 Å, 2 P at 2.24 Å
S ×4 at 0.9653 0.4699 0.8083; neighbours 2 P at 2.08–2.13 Å
S ×4 at 0.0646 0.5519 0.9310; neighbours 2 P at 2.09–2.13 Å
S ×4 at 0.1075 0.2316 0.6650; neighbours 2 P at 2.12 Å
S ×4 at 0.6161 0.4240 0.8844; neighbours 2 P at 2.07–2.13 Å
Cl ×4 at 0.3942 0.3667 0.0011; neighbours 1 Nb at 2.35 Å
Cl ×4 at 0.3551 0.0301 0.2331; neighbours 1 Nb at 2.32 Å
Cl ×4 at 0.0996 0.4213 0.5672; neighbours 1 Nb at 2.30 Å
Cl ×4 at 0.0895 0.7462 0.0165; neighbours 1 Nb at 2.32 Å
Cl ×4 at 0.2358 0.2472 0.2999; neighbours 1 Nb at 2.32 Å
Cl ×4 at 0.6744 0.2744 0.2468; neighbours 1 Nb at 2.34 Å
Cl ×4 at 0.6401 0.6055 0.5419; neighbours 1 Nb at 2.26 Å
Cl ×4 at 0.7702 0.9926 0.1766; neighbours 1 Nb at 2.31 Å
Cl ×4 at 0.4137 0.6845 0.4180; neighbours 1 Nb at 2.32 Å
Cl ×4 at 0.7344 0.1462 0.8696; neighbours 1 Nb at 2.26 Å
Volume 255.1 Å³ per formula unit, formation energy -0.919 eV/atom